Crystal structures (calculated, machine-learned potential, ±0.7 kcal/mol per atom)

Li3BiO3
Space group P2_13 (No. 198), 28 atoms in the conventional cell
Cell: a = 7.072 Å
Li ×4 at 0.4730 0.4730 0.4730
Li ×4 at 0.7495 0.7505 0.2495
Li ×4 at 0.7415 0.2415 0.2585
Bi ×4 at 0.5322 0.4678 0.9678
O ×12 at 0.4956 0.7496 0.8898
Volume 88.4 Å³ per formula unit, formation energy -272 kcal/mol

---

Li7BiO6
Space group P1 (No. 1), 14 atoms in the conventional cell
Cell: a = 5.408 Å, b = 5.465 Å, c = 5.915 Å, α = 63.44 °, β = 64.45 °, γ = 61.06 °
Li ×1 at 0.1081 0.7405 0.6185
Li ×1 at 0.4776 0.1477 0.6126
Li ×1 at 0.3608 0.3361 0.9815
Li ×1 at 0.6158 0.6323 0.0630
Li ×1 at 0.5008 0.8968 0.3724
Li ×1 at 0.9151 0.2350 0.3538
Li ×1 at 0.8048 0.4950 0.6191
Bi ×1 at 0.0081 0.9806 0.0051
O ×1 at 0.0963 0.3677 0.7840
O ×1 at 0.2405 0.9152 0.2420
O ×1 at 0.6247 0.2208 0.2347
O ×1 at 0.3954 0.7551 0.7608
O ×1 at 0.7824 0.0986 0.7348
O ×1 at 0.8796 0.6235 0.2398
Volume 131.6 Å³ per formula unit, formation energy -607 kcal/mol

---

Li3BiO4
Space group P2/c (No. 13), 16 atoms in the conventional cell
Cell: a = 5.167 Å, b = 6.219 Å, c = 5.250 Å, β = 108.07 °
Li ×2 at 0.5000 0.3865 0.7500
Li ×2 at 0.0000 0.1528 0.7500
Li ×2 at 0.0000 0.5706 0.7500
Bi ×2 at 0.5000 0.8508 0.7500
O ×4 at 0.7502 0.6292 0.9835
O ×4 at 0.7335 0.8939 0.4881
Volume 80.2 Å³ per formula unit, formation energy -314 kcal/mol